Relaxed crystal structures (calculated, ±0.03 eV/atom)

### Rb3Br2Cl
Space group I4/mmm (No. 139), 12 atoms in the conventional cell
Cell: a = 4.759 Å, c = 20.148 Å
Rb ×4; neighbours 1 Cl at 3.29 Å, 5 Br at 3.37–3.42 Å
Rb ×2; neighbours 4 Cl at 3.37 Å, 2 Br at 3.37 Å
Br ×4; neighbours 6 Rb at 3.37–3.42 Å
Cl ×2; neighbours 6 Rb at 3.29–3.37 Å
Volume 228.2 Å³ per formula unit, formation energy -2.090 eV/atom

### Rb2SBrCl6
Space group Fm-3m (No. 225), 40 atoms in the conventional cell
Cell: a = 10.368 Å
Rb ×8; neighbours 12 Cl at 3.68 Å
S ×4; neighbours 6 Cl at 2.30 Å
Br ×4
Cl ×24; neighbours 1 S at 2.30 Å, 4 Rb at 3.68 Å
Volume 278.6 Å³ per formula unit, formation energy -0.892 eV/atom

### Re3Br8Cl
Space group Cm (No. 8), 48 atoms in the conventional cell
Cell: a = 15.477 Å, b = 10.605 Å, c = 9.302 Å, β = 115.82 °
Re ×4; neighbours 5 Br at 2.40–2.75 Å, 2 Re at 2.45 Å
Re ×4; neighbours 1 Cl at 2.40 Å, 4 Br at 2.40–2.74 Å, 2 Re at 2.44 Å
Re ×2; neighbours 5 Br at 2.41–2.74 Å, 2 Re at 2.45 Å
Re ×2; neighbours 2 Cl at 2.40 Å, 3 Br at 2.40–2.75 Å, 2 Re at 2.44 Å
Br ×4; neighbours 1 Re at 2.40 Å
Br ×4; neighbours 1 Re at 2.40 Å
Br ×4; neighbours 2 Re at 2.53–2.74 Å
Br ×4; neighbours 2 Re at 2.52–2.75 Å
Br ×2; neighbours 2 Re at 2.53 Å
Br ×2; neighbours 2 Re at 2.53 Å
Br ×2; neighbours 1 Re at 2.41 Å
Br ×2; neighbours 1 Re at 2.40 Å
Br ×2; neighbours 2 Re at 2.53–2.75 Å
Br ×2; neighbours 2 Re at 2.52–2.74 Å
Br ×4; neighbours 2 Re at 2.53 Å
Cl ×4; neighbours 2 Re at 2.40 Å
Volume 343.6 Å³ per formula unit, formation energy -0.415 eV/atom

### Sr5Br8Cl2
Space group P4/n (No. 85), 30 atoms in the conventional cell
Cell: a = 11.385 Å, c = 6.942 Å
Sr ×2; neighbours 8 Br at 3.11 Å
Sr ×8; neighbours 2 Cl at 2.96 Å, 6 Br at 3.09–3.33 Å
Br ×8; neighbours 4 Sr at 3.09–3.23 Å
Br ×8; neighbours 4 Sr at 3.09–3.33 Å
Cl ×2; neighbours 4 Sr at 2.96 Å
Cl ×2; neighbours 4 Sr at 2.96 Å
Volume 449.9 Å³ per formula unit, formation energy -2.554 eV/atom

### SrBrCl
Space group Pnma (No. 62), 12 atoms in the conventional cell
Cell: a = 7.589 Å, b = 4.730 Å, c = 9.708 Å
Sr ×4; neighbours 3 Cl at 2.90–2.95 Å, 4 Br at 3.12–3.14 Å
Br ×4; neighbours 4 Sr at 3.12–3.14 Å
Cl ×4; neighbours 3 Sr at 2.90–2.95 Å
Volume 87.1 Å³ per formula unit, formation energy -2.639 eV/atom

### CoBr
Space group P6/mmm (No. 191), 2 atoms in the conventional cell
Cell: a = 3.842 Å, c = 4.553 Å
Co ×1; neighbours 2 Br at 2.28 Å
Br ×1; neighbours 2 Co at 2.28 Å
Volume 58.2 Å³ per formula unit, formation energy 0.450 eV/atom
Same arrangement of atoms: InH, NiO

### CoCrBr3
Space group Cm (No. 8), 20 atoms in the conventional cell
Cell: a = 6.907 Å, b = 11.008 Å, c = 5.914 Å, β = 93.37 °
Cr ×4; neighbours 6 Br at 2.54–2.87 Å
Co ×2; neighbours 6 Br at 2.57–2.84 Å
Co ×2; neighbours 6 Br at 2.62–2.73 Å
Br ×4; neighbours 2 Cr at 2.54–2.87 Å, 2 Co at 2.58–2.62 Å
Br ×4; neighbours 2 Cr at 2.54–2.87 Å, 2 Co at 2.57–2.63 Å
Br ×2; neighbours 2 Cr at 2.57 Å, 2 Co at 2.70–2.84 Å
Br ×2; neighbours 2 Cr at 2.57 Å, 2 Co at 2.73–2.78 Å
Volume 112.2 Å³ per formula unit, formation energy -0.597 eV/atom

### Cs2CoBr4
Space group Pnma (No. 62), 28 atoms in the conventional cell
Cell: a = 10.101 Å, b = 7.608 Å, c = 13.287 Å
Cs ×4; neighbours 9 Br at 3.56–3.91 Å
Cs ×4; neighbours 11 Br at 3.68–4.30 Å
Co ×4; neighbours 4 Br at 2.39–2.41 Å
Br ×8; neighbours 1 Co at 2.39 Å, 5 Cs at 3.59–4.30 Å
Br ×4; neighbours 1 Co at 2.41 Å, 5 Cs at 3.61–4.20 Å
Br ×4; neighbours 1 Co at 2.40 Å, 5 Cs at 3.56–4.09 Å
Volume 255.3 Å³ per formula unit, formation energy -1.542 eV/atom


Relaxed crystal structures (±1.2 kcal/mol per atom)

CoEr6Br10
Space group P-1 (No. 2), 17 atoms in the conventional cell
Cell: a = 7.114 Å, b = 8.857 Å, c = 8.886 Å, α = 108.27 °, β = 97.15 °, γ = 105.86 °
Er ×2 at 0.6369 0.8631 0.3215
Er ×2 at 0.9736 0.2960 0.5925
Er ×2 at 0.8791 0.9568 0.7468
Co ×1 at 0.0000 0.0000 0.5000
Br ×2 at 0.5500 0.1839 0.4105
Br ×2 at 0.2074 0.7337 0.1420
Br ×2 at 0.9104 0.6269 0.6794
Br ×2 at 0.7361 0.9122 0.0346
Br ×2 at 0.6356 0.5344 0.2217
Volume 497.7 Å³ per formula unit, formation energy -684 kcal/mol

CoGd6Br10
Space group P-1 (No. 2), 17 atoms in the conventional cell
Cell: a = 7.244 Å, b = 9.021 Å, c = 9.029 Å, α = 108.72 °, β = 106.41 °, γ = 97.20 °
Gd ×2 at 0.1287 0.3175 0.8591
Gd ×2 at 0.4764 0.5952 0.3003
Gd ×2 at 0.3788 0.7478 0.9577
Co ×1 at 0.5000 0.5000 0.0000
Br ×2 at 0.5903 0.3203 0.3709
Br ×2 at 0.2326 0.0355 0.9133
Br ×2 at 0.0514 0.4114 0.1833
Br ×2 at 0.6975 0.1369 0.7295
Br ×2 at 0.1280 0.2213 0.5300
Volume 520.7 Å³ per formula unit, formation energy -685 kcal/mol

CoH6Br2
Space group P2_1 (No. 4), 18 atoms in the conventional cell
Cell: a = 7.664 Å, b = 5.134 Å, c = 8.104 Å, β = 109.53 °
Co ×2 at 0.5002 0.2500 1.0000
H ×2 at 0.4744 0.0007 0.3900
H ×2 at 0.9763 0.9963 0.3432
H ×2 at 0.4350 0.9999 0.4625
H ×2 at 0.5493 0.0001 0.1294
H ×2 at 0.9205 0.9989 0.0483
H ×2 at 0.0759 0.0033 0.3508
Br ×2 at 0.2071 0.5009 0.1260
Br ×2 at 0.7108 0.5001 0.2191
Volume 150.3 Å³ per formula unit, formation energy -12 kcal/mol

CoH15N6Br2O2
Space group P-1 (No. 2), 52 atoms in the conventional cell
Cell: a = 6.815 Å, b = 6.818 Å, c = 10.959 Å, α = 85.21 °, β = 85.70 °, γ = 81.13 °
Co ×2 at 0.7119 0.2993 0.2509
H ×2 at 0.0406 0.4401 0.2469
H ×2 at 0.5927 0.9905 0.1926
H ×2 at 0.7144 0.4680 0.0370
H ×2 at 0.5404 0.2883 0.4617
H ×2 at 0.8655 0.5735 0.3275
H ×2 at 0.4076 0.1722 0.2050
H ×2 at 0.6181 0.2620 0.0362
H ×2 at 0.7404 0.3932 0.4671
H ×2 at 0.8719 0.5987 0.1773
H ×2 at 0.4884 0.0427 0.3293
H ×2 at 0.8598 0.2540 0.0341
H ×2 at 0.7586 0.1507 0.4676
H ×2 at 0.8973 0.9511 0.2952
H ×2 at 0.0400 0.1134 0.3152
H ×2 at 0.0132 0.0554 0.1746
Br ×2 at 0.1914 0.2277 0.4869
Br ×2 at 0.7703 0.8274 0.0103
N ×2 at 0.4903 0.5099 0.2495
N ×2 at 0.8930 0.4960 0.2506
N ×2 at 0.5324 0.1037 0.2458
N ×2 at 0.7276 0.3228 0.0712
N ×2 at 0.6862 0.2817 0.4302
N ×2 at 0.9397 0.0810 0.2577
O ×2 at 0.3493 0.5012 0.1863
O ×2 at 0.4899 0.6521 0.3119
Volume 250.2 Å³ per formula unit, formation energy -282 kcal/mol